Crystal structures (computed, ±0.7 kcal/mol per atom)

### Mn3Nb2O9
Space group P3c1 (No. 158), 28 atoms in the conventional cell
Cell: a = 5.149 Å, c = 14.358 Å
Mn ×2 at 0.0000 0.0000 0.6828
Mn ×2 at 0.0000 0.0000 0.9757
Mn ×2 at 0.6667 0.3333 0.5074
Nb ×2 at 0.3333 0.6667 0.8575
Nb ×2 at 0.3333 0.6667 0.1459
O ×6 at 0.6941 0.9903 0.0913
O ×6 at 0.0095 0.3658 0.9201
O ×6 at 0.2622 0.9139 0.2442
Volume 164.8 Å³ per formula unit, formation energy -768 kcal/mol

---

### MnNb3O6
Space group Immm (No. 71), 40 atoms in the conventional cell
Cell: a = 6.501 Å, b = 7.051 Å, c = 10.141 Å
Mn ×4 at 0.7518 0.0000 0.5000
Nb ×4 at 0.7002 0.5000 0.5000
Nb ×8 at 0.5000 0.2793 0.2766
O ×4 at 0.0000 0.5000 0.1448
O ×4 at 0.5000 0.5000 0.1495
O ×16 at 0.7772 0.6951 0.3651
Volume 116.2 Å³ per formula unit, formation energy -579 kcal/mol

---

### MnNb2O6
Space group Pbcn (No. 60), 36 atoms in the conventional cell
Cell: a = 14.384 Å, b = 5.751 Å, c = 5.066 Å
Mn ×4 at 0.5000 0.6788 0.2500
Nb ×8 at 0.6624 0.8190 0.7422
O ×8 at 0.7561 0.3749 0.4112
O ×8 at 0.4177 0.3835 0.4030
O ×8 at 0.4017 0.9000 0.4405
Volume 104.8 Å³ per formula unit, formation energy -572 kcal/mol

---

### Mn5NbP6O24
Space group P1 (No. 1), 36 atoms in the conventional cell
Cell: a = 8.412 Å, b = 8.501 Å, c = 8.527 Å, α = 117.95 °, β = 91.28 °, γ = 119.52 °
Mn ×1 at 0.9889 0.9769 0.9810
Mn ×1 at 0.3618 0.2908 0.6457
Mn ×1 at 0.5000 0.9959 0.4974
Mn ×1 at 0.1515 0.7141 0.8562
Mn ×1 at 0.6393 0.7081 0.3560
Nb ×1 at 0.8574 0.2911 0.1437
P ×1 at 0.0391 0.8015 0.2546
P ×1 at 0.4421 0.2023 0.9509
P ×1 at 0.7484 0.4991 0.5455
P ×1 at 0.2569 0.5014 0.4596
P ×1 at 0.5442 0.7895 0.0445
P ×1 at 0.9657 0.2203 0.7508
O ×1 at 0.4751 0.4063 0.1074
O ×1 at 0.6936 0.6256 0.5095
O ×1 at 0.8814 0.8173 0.3236
O ×1 at 0.0505 0.8341 0.0944
O ×1 at 0.9783 0.5631 0.1784
O ×1 at 0.2328 0.9472 0.4069
O ×1 at 0.2499 0.0080 0.9212
O ×1 at 0.4442 0.1823 0.7622
O ×1 at 0.1889 0.6121 0.6046
O ×1 at 0.5824 0.3132 0.5508
O ×1 at 0.0955 0.3353 0.2614
O ×1 at 0.3905 0.8241 0.0081
O ×1 at 0.6100 0.1834 0.9996
O ×1 at 0.9125 0.6616 0.7340
O ×1 at 0.4239 0.6782 0.4425
O ×1 at 0.8105 0.3855 0.3807
O ×1 at 0.5575 0.8152 0.2367
O ×1 at 0.7458 0.9858 0.0764
O ×1 at 0.7709 0.0566 0.5956
O ×1 at 0.0198 0.4475 0.8316
O ×1 at 0.9378 0.1772 0.9137
O ×1 at 0.1236 0.1910 0.6964
O ×1 at 0.3070 0.3670 0.4893
O ×1 at 0.5225 0.5913 0.8890
Volume 442.6 Å³ per formula unit, formation energy -2026 kcal/mol

---

### MnNbP2O8
Space group P2_1/m (No. 11), 24 atoms in the conventional cell
Cell: a = 4.879 Å, b = 5.998 Å, c = 9.938 Å, β = 91.96 °
Mn ×2 at 0.0832 0.7500 0.2190
Nb ×2 at 0.5846 0.2500 0.2846
P ×2 at 0.6099 0.7500 0.4157
P ×2 at 0.1456 0.2500 0.0941
O ×2 at 0.3031 0.2500 0.4355
O ×2 at 0.3046 0.7500 0.3980
O ×2 at 0.8443 0.2500 0.1306
O ×2 at 0.8258 0.7500 0.0546
O ×4 at 0.7415 0.9538 0.3430
O ×4 at 0.2992 0.0534 0.1678
Volume 145.3 Å³ per formula unit, formation energy -696 kcal/mol

---

### SrPrMnNbO6
Space group F-43m (No. 216), 40 atoms in the conventional cell
Cell: a = 8.013 Å
Sr ×4 at 0.7500 0.2500 0.2500
Pr ×4 at 0.2500 0.7500 0.7500
Mn ×4 at 0.5000 0.5000 0.0000
Nb ×4 at 0.5000 0.5000 0.5000
O ×24 at 0.5000 0.2566 0.5000
Volume 128.6 Å³ per formula unit, formation energy -691 kcal/mol
Same arrangement of atoms: KNdFeHfO6, EuGaSnNbO6, BaCaHfSnO6, KPrYSbO6


Crystal structure (±3 kJ/mol per atom)

### Sr2MnNbO6
Space group I4/mmm (No. 139), 20 atoms in the conventional cell
Cell: a = 5.484 Å, c = 8.222 Å
Sr ×4 at 0.5000 0.0000 0.7500
Mn ×2 at 0.0000 0.0000 0.0000
Nb ×2 at 0.0000 0.0000 0.5000
O ×8 at 0.7459 0.2541 0.5000
O ×4 at 0.0000 0.0000 0.7375
Volume 123.6 Å³ per formula unit, formation energy −2882 kJ/mol
Same arrangement of atoms: Rb2AgPdF6, K2LiPdF6, Sr2CrHfO6, Sr2FeTiO6